LCu4S3 (P4/mmm), L = K, Rb and Cs (calculated, machine-learned potential, ±3 kJ/mol per atom)

- KCu4S3: a 3.853 Å, c 9.257 Å, L–S distance 3.31 Å, formation energy -417 kJ/mol
- RbCu4S3: a 3.889 Å, c 9.391 Å, L–S distance 3.39 Å, formation energy -423 kJ/mol
- CsCu4S3: a 3.934 Å, c 9.592 Å, L–S distance 3.52 Å, formation energy -436 kJ/mol

---

Crystal structures (±0.03 eV per atom)

### CuTiSnS4
Space group Imma (No. 74), 28 atoms in the conventional cell
Cell: a = 7.036 Å, b = 7.360 Å, c = 10.392 Å
Ti ×4 at 0.7500 0.7500 0.7500; neighbours 6 S at 2.43–2.47 Å
Cu ×4 at 0.0000 0.7500 0.1343; neighbours 4 S at 2.31–2.32 Å
Sn ×4 at 0.5000 0.5000 0.0000; neighbours 6 S at 2.57 Å
S ×8 at 0.2446 0.7500 0.9842; neighbours 1 Cu at 2.32 Å, 1 Ti at 2.43 Å, 2 Sn at 2.58 Å
S ×8 at 0.5000 0.9854 0.7532; neighbours 1 Cu at 2.31 Å, 2 Ti at 2.47 Å, 1 Sn at 2.57 Å
Volume 134.5 Å³ per formula unit, formation energy -6.27 eV per formula unit

### Tl2Cu2SnS4
Space group Ibam (No. 72), 36 atoms in the conventional cell
Cell: a = 5.343 Å, b = 11.237 Å, c = 13.309 Å
Tl ×8 at 0.7365 0.8779 0.5000; neighbours 8 S at 3.24–3.39 Å
Cu ×8 at 0.5000 0.2220 0.7500; neighbours 4 S at 2.30–2.54 Å
Sn ×4 at 0.0000 0.0000 0.7500; neighbours 4 S at 2.39 Å
S ×16 at 0.7686 0.1284 0.3592; neighbours 2 Cu at 2.30–2.54 Å, 1 Sn at 2.39 Å, 4 Tl at 3.24–3.39 Å
Volume 199.8 Å³ per formula unit, formation energy -3.71 eV per formula unit

### CuSnVS4
Space group Imma (No. 74), 28 atoms in the conventional cell
Cell: a = 6.986 Å, b = 7.285 Å, c = 10.339 Å
V ×4 at 0.2500 0.7500 0.2500; neighbours 6 S at 2.44 Å
Cu ×4 at 0.5000 0.7500 0.6352; neighbours 4 S at 2.30 Å
Sn ×4 at 0.0000 0.5000 0.5000; neighbours 6 S at 2.54 Å
S ×8 at 0.7481 0.7500 0.4875; neighbours 1 Cu at 2.31 Å, 1 V at 2.46 Å, 2 Sn at 2.54 Å
S ×8 at 0.5000 0.4840 0.7547; neighbours 1 Cu at 2.30 Å, 2 V at 2.44 Å, 1 Sn at 2.54 Å
Volume 131.5 Å³ per formula unit, formation energy -5.16 eV per formula unit

### CuY3SnS7
Space group P6_3 (No. 173), 24 atoms in the conventional cell
Cell: a = 9.662 Å, c = 6.153 Å
Y ×6 at 0.3601 0.1506 0.3750; neighbours 8 S at 2.70–3.63 Å
Cu ×2 at 0.0000 0.0000 0.4926; neighbours 3 S at 2.23 Å
Sn ×2 at 0.6667 0.3333 0.8096; neighbours 4 S at 2.36–2.38 Å
S ×2 at 0.3333 0.6667 0.6934; neighbours 1 Sn at 2.36 Å, 3 Y at 2.81 Å
S ×6 at 0.5615 0.0818 0.6303; neighbours 1 Sn at 2.38 Å, 3 Y at 2.83–3.10 Å
S ×6 at 0.8841 0.1486 0.9495; neighbours 1 Cu at 2.23 Å, 4 Y at 2.70–3.63 Å
Volume 248.7 Å³ per formula unit, formation energy -20.51 eV per formula unit
Same arrangement of atoms: CuGd3SnS7, CuY3SnSe7, BeLa3AlS7, CuTb3SnS7

### ZnCu2SnS4
Space group I-4 (No. 82), 16 atoms in the conventional cell
Cell: a = 5.409 Å, c = 10.812 Å
Zn ×2 at 0.0000 0.5000 0.7500; neighbours 4 S at 2.34 Å
Cu ×2 at 0.5000 0.5000 0.0000; neighbours 4 S at 2.32 Å
Cu ×2 at 0.5000 0.0000 0.7500; neighbours 4 S at 2.31 Å
Sn ×2 at 0.5000 0.5000 0.5000; neighbours 4 S at 2.41 Å
S ×8 at 0.2451 0.2405 0.6280; neighbours 2 Cu at 2.31 Å, 1 Zn at 2.34 Å, 1 Sn at 2.41 Å
Volume 158.1 Å³ per formula unit, formation energy -5.04 eV per formula unit
Same arrangement of atoms: Ag2InGaTe4, Cu2AlInS4, ZnCu2SnSe4, Cu2AlGaSe4

### Cu3TaS4
Space group P-43m (No. 215), 8 atoms in the conventional cell
Cell: a = 5.486 Å
Ta ×1 at 0.5000 0.5000 0.5000; neighbours 4 S at 2.31 Å, 6 Cu at 2.74 Å
Cu ×3 at 0.5000 0.5000 0.0000; neighbours 4 S at 2.35 Å, 2 Ta at 2.74 Å
S ×4 at 0.7427 0.2573 0.2573; neighbours 1 Ta at 2.31 Å, 3 Cu at 2.35 Å
Volume 165.1 Å³ per formula unit, formation energy -5.72 eV per formula unit
Same arrangement of atoms: Cu3NbS4, VCu3Te4, TaCu3Te4

### Cu2Ta3S6
Space group Cmc2_1 (No. 36), 44 atoms in the conventional cell
Cell: a = 3.336 Å, b = 17.300 Å, c = 13.104 Å
Ta ×4 at 0.5000 0.2215 0.2486; neighbours 6 S at 2.44–2.50 Å, 1 Cu at 2.82 Å
Ta ×4 at 0.0000 0.3906 0.2506; neighbours 6 S at 2.45 Å
Ta ×4 at 0.0000 0.0563 0.2509; neighbours 6 S at 2.46–2.52 Å, 1 Cu at 2.82 Å
Cu ×4 at 0.5000 0.2199 0.0334; neighbours 4 S at 2.20–2.35 Å, 1 Ta at 2.82 Å
Cu ×4 at 0.5000 0.4466 0.9661; neighbours 4 S at 2.19–2.34 Å, 1 Ta at 2.82 Å
S ×4 at 0.5000 0.2187 0.6300; neighbours 2 Cu at 2.35 Å, 3 Ta at 2.47–2.50 Å
S ×4 at 0.0000 0.3922 0.6306; neighbours 1 Cu at 2.32 Å, 3 Ta at 2.46–2.50 Å
S ×4 at 0.0000 0.0545 0.6334; neighbours 1 Cu at 2.19 Å, 3 Ta at 2.46 Å
S ×4 at 0.0000 0.2779 0.3654; neighbours 1 Cu at 2.20 Å, 3 Ta at 2.46 Å
S ×4 at 0.5000 0.4420 0.3702; neighbours 1 Cu at 2.30 Å, 3 Ta at 2.45–2.52 Å
S ×4 at 0.5000 0.1149 0.3708; neighbours 2 Cu at 2.34 Å, 3 Ta at 2.44–2.51 Å
Volume 189.0 Å³ per formula unit, formation energy -11.72 eV per formula unit

### CuTaS3
Space group Pnma (No. 62), 20 atoms in the conventional cell
Cell: a = 9.458 Å, b = 3.487 Å, c = 11.758 Å
Ta ×4 at 0.1085 0.2500 0.6302; neighbours 6 S at 2.28–2.68 Å, 2 Cu at 2.77 Å
Cu ×4 at 0.2712 0.2500 0.2855; neighbours 4 S at 2.27–2.30 Å, 2 Ta at 2.77 Å
S ×4 at 0.5807 0.2500 0.0964; neighbours 1 Cu at 2.27 Å, 3 Ta at 2.53–2.68 Å
S ×4 at 0.4229 0.7500 0.3224; neighbours 1 Ta at 2.28 Å, 2 Cu at 2.30 Å
S ×4 at 0.2191 0.2500 0.0962; neighbours 1 Cu at 2.28 Å, 2 Ta at 2.42 Å
Volume 96.9 Å³ per formula unit, formation energy -4.46 eV per formula unit

---

Bond lengths by coordination number

Cu–S: neighbours 2; average length, median 2.18 Å; average length, middle 80% 2.14–2.24 Å; crystals 38; example Rb2CuNbS2. Cu–S: neighbours 3; average length, median 2.27 Å; average length, middle 80% 2.23–2.33 Å; crystals 158; example CsCu5S3. Cu–S: neighbours 4; average length, median 2.34 Å; average length, middle 80% 2.27–2.41 Å; crystals 586; example Cu3Y8Sn3S21. Cu–S: neighbours 5; average length, median 2.41 Å; average length, middle 80% 2.35–2.49 Å; crystals 9; example Cu11S20. Cu–S: neighbours 6; average length, median 2.45 Å; average length, middle 80% 2.42–2.52 Å; crystals 17; example Cu4Sn7S16.

---

Crystal structures (±3 kJ/mol per atom)

Cu2S
Space group I4_1/amd (No. 141), 12 atoms in the conventional cell, origin choice 2
Cell: a = 7.015 Å, c = 3.738 Å
Cu ×8 at 0.5000 0.5000 0.0000
S ×4 at 0.0000 0.7500 0.1250
Volume 46.0 Å³ per formula unit, formation energy -54 kJ/mol

---

Cu18S11
Space group P1 (No. 1), 29 atoms in the conventional cell
Cell: a = 3.829 Å, b = 3.864 Å, c = 35.023 Å, α = 90.25 °, β = 91.54 °, γ = 119.55 °
Cu ×1 at 0.6909 0.8664 0.0971
Cu ×1 at 0.7856 0.4128 0.1574
Cu ×1 at 0.3031 0.6653 0.2147
Cu ×1 at 0.2783 0.1586 0.2613
Cu ×1 at 0.4155 0.5672 0.3311
Cu ×1 at 0.2108 0.1154 0.3873
Cu ×1 at 0.8993 0.4683 0.4360
Cu ×1 at 0.2505 0.1469 0.5201
Cu ×1 at 0.2766 0.1490 0.6456
Cu ×1 at 0.6381 0.8313 0.7410
Cu ×1 at 0.5943 0.8104 0.5972
Cu ×1 at 0.9584 0.4969 0.6899
Cu ×1 at 0.9892 0.5098 0.8353
Cu ×1 at 0.4715 0.2656 0.9327
Cu ×1 at 0.3173 0.1779 0.7858
Cu ×1 at 0.7376 0.8911 0.8871
Cu ×1 at 0.5954 0.8142 0.9933
Cu ×1 at 0.6454 0.3416 0.0449
S ×1 at 0.2607 0.1514 0.9928
S ×1 at 0.0251 0.5286 0.0971
S ×1 at 0.1769 0.1022 0.1836
S ×1 at 0.8820 0.4687 0.3659
S ×1 at 0.6091 0.8236 0.2742
S ×1 at 0.2393 0.1398 0.4530
S ×1 at 0.9380 0.4829 0.6237
S ×1 at 0.5865 0.8112 0.5342
S ×1 at 0.3004 0.1651 0.7160
S ×1 at 0.0676 0.5506 0.9004
S ×1 at 0.6597 0.8451 0.8079
Volume 450.6 Å³ per formula unit, formation energy -690 kJ/mol

---

CuS
Space group P6_3/mmc (No. 194), 12 atoms in the conventional cell
Cell: a = 3.783 Å, c = 16.277 Å
Cu ×4 at 0.3333 0.6667 0.3933
Cu ×2 at 0.6667 0.3333 0.2500
S ×4 at 0.0000 0.0000 0.4363
S ×2 at 0.6667 0.3333 0.7500
Volume 33.6 Å³ per formula unit, formation energy -54 kJ/mol
Same arrangement of atoms: CuSe

---

Cu9S5
Space group P-1 (No. 2), 28 atoms in the conventional cell
Cell: a = 6.725 Å, b = 7.760 Å, c = 8.683 Å, α = 77.17 °, β = 74.97 °, γ = 73.27 °
Cu ×2 at 0.0414 0.4596 0.1509
Cu ×2 at 0.9598 0.0559 0.8476
Cu ×2 at 0.1524 0.3478 0.4578
Cu ×2 at 0.4436 0.5613 0.3425
Cu ×2 at 0.3452 0.6540 0.0351
Cu ×2 at 0.2592 0.7474 0.7372
Cu ×2 at 0.1482 0.8526 0.4479
Cu ×2 at 0.6520 0.8475 0.9591
Cu ×2 at 0.5401 0.9588 0.6514
S ×2 at 0.8972 0.8483 0.7026
S ×2 at 0.9011 0.3507 0.7002
S ×2 at 0.2998 0.9516 0.8997
S ×2 at 0.4954 0.2520 0.5038
S ×2 at 0.2995 0.4473 0.8987
Volume 206.9 Å³ per formula unit, formation energy -343 kJ/mol

---

Cu9S5
Space group R-3m (No. 166), 42 atoms in the conventional cell
Cell: a = 3.867 Å, c = 47.849 Å
Cu ×3 at 0.3333 0.6667 0.1667
Cu ×6 at 0.0000 0.0000 0.0514
Cu ×6 at 0.0000 0.0000 0.1362
Cu ×6 at 0.0000 0.0000 0.2475
Cu ×6 at 0.3333 0.6667 0.0187
S ×3 at 0.6667 0.3333 0.3333
S ×6 at 0.0000 0.0000 0.2001
S ×6 at 0.3333 0.6667 0.0672
Volume 206.6 Å³ per formula unit, formation energy -321 kJ/mol

---

Cu2S
Space group P2_1 (No. 4), 6 atoms in the conventional cell
Cell: a = 3.725 Å, b = 6.825 Å, c = 4.068 Å, β = 116.98 °
Cu ×2 at 0.9787 0.6861 0.9289
Cu ×2 at 0.2843 0.8743 0.5292
S ×2 at 0.6655 0.6892 0.3094
Volume 46.1 Å³ per formula unit, formation energy -73 kJ/mol